TlCdS2 polymorphs (computed, machine-learned potential, ±0.6 kcal/mol)

a) P-3m1, 87.3 Å³ per formula unit, relative energy 0.0 kcal/mol; a = 3.845 Å, c = 6.821 Å
   Tl (0.000, 0.000, 0.500): 6 S at 2.90 Å
   Cd (0.000, 0.000, 0.000): 6 S at 2.70 Å
   S (0.667, 0.333, 0.774): 3 Cd at 2.70 Å, 3 Tl at 2.90 Å

b) P-6m2, 86.0 Å³ per formula unit, relative energy 3.8 kcal/mol; a = 3.782 Å, c = 6.945 Å
   Tl (0.667, 0.333, 0.500): 6 S at 2.87 Å
   Cd (0.000, 0.000, 0.000): 6 S at 2.71 Å
   S (0.333, 0.667, 0.232): 3 Cd at 2.71 Å, 3 Tl at 2.87 Å